## Relaxed crystal structures (calculated, machine-learned potential, ±0.05 eV/atom)

### Co3O4F2
Space group C2/m (No. 12), 36 atoms in the conventional cell
Cell: a = 8.603 Å, b = 5.957 Å, c = 6.997 Å, β = 112.32 °
Co ×4 at 0.3382 0.0000 0.8303; neighbours 2 F at 1.84–1.86 Å, 4 O at 1.86 Å
Co ×4 at 0.3175 0.0000 0.3376; neighbours 3 O at 1.81–1.83 Å, 3 F at 2.00–2.05 Å
Co ×2 at 0.0000 0.0000 0.0000; neighbours 4 O at 1.81–1.90 Å, 2 F at 2.01 Å
Co ×2 at 0.0000 0.0000 0.5000; neighbours 6 O at 1.90 Å
O ×8 at 0.3271 0.3032 0.3367; neighbours 3 Co at 1.81–1.90 Å
O ×4 at 0.5000 0.8032 0.0000; neighbours 3 Co at 1.81–1.86 Å
O ×4 at 0.9066 0.0000 0.7071; neighbours 3 Co at 1.83–1.91 Å
F ×4 at 0.2394 0.0000 0.0219; neighbours 3 Co at 1.84–2.05 Å
F ×4 at 0.5552 0.0000 0.3568; neighbours 3 Co at 1.86–2.00 Å
Volume 82.9 Å³ per formula unit, formation energy -1.311 eV/atom

---

### LiV2F5
Space group C2/c (No. 15), 32 atoms in the conventional cell
Cell: a = 10.302 Å, b = 5.183 Å, c = 7.563 Å, β = 113.03 °
Li ×4 at 0.0000 0.0000 0.5000; neighbours 6 F at 1.95–2.16 Å
V ×8 at 0.1211 0.5055 0.2128; neighbours 6 F at 2.02–2.14 Å, 1 V at 2.76 Å
F ×4 at 0.0000 0.7978 0.7500; neighbours 2 V at 2.09 Å, 2 Li at 2.16 Å
F ×8 at 0.0845 0.6610 0.4462; neighbours 1 Li at 2.07 Å, 3 V at 2.09–2.14 Å
F ×8 at 0.3152 0.6487 0.8522; neighbours 1 Li at 1.95 Å, 2 V at 2.02 Å
Volume 92.9 Å³ per formula unit, formation energy -2.923 eV/atom

---

### NdZn5
Space group P6/mmm (No. 191), 6 atoms in the conventional cell
Cell: a = 5.353 Å, c = 4.218 Å
Nd ×1 at 0.0000 0.0000 0.0000; neighbours 18 Zn at 3.09–3.41 Å, 2 Nd at 4.22 Å
Zn ×3 at 0.0000 0.5000 0.5000; neighbours 8 Zn at 2.61–2.68 Å, 4 Nd at 3.41 Å
Zn ×2 at 0.3333 0.6667 0.0000; neighbours 6 Zn at 2.61 Å, 3 Nd at 3.09 Å
Volume 104.7 Å³ per formula unit, formation energy -0.317 eV/atom
Same arrangement of atoms: Be5Sc, PrZn5, Be5Zr, LaZn5

---

### NbS6
Space group P1 (No. 1), 7 atoms in the conventional cell
Cell: a = 3.140 Å, b = 4.709 Å, c = 20.271 Å, α = 88.01 °, β = 88.01 °, γ = 70.53 °
Nb ×1 at 0.7156 0.9813 0.0357; neighbours 7 S at 2.43–2.59 Å
S ×1 at 0.2602 0.0021 0.7908; neighbours 1 S at 1.92 Å
S ×1 at 0.9526 0.4420 0.1820; neighbours 1 S at 1.96 Å
S ×1 at 0.4238 0.5647 0.0364; neighbours 3 Nb at 2.43–2.59 Å
S ×1 at 0.1519 0.1493 0.9452; neighbours 1 S at 2.13 Å, 2 Nb at 2.51 Å
S ×1 at 0.1521 0.0642 0.1344; neighbours 1 S at 1.96 Å, 2 Nb at 2.58 Å
S ×1 at 0.3439 0.7964 0.8756; neighbours 2 S at 1.92–2.13 Å
Volume 282.4 Å³ per formula unit, formation energy -0.221 eV/atom

---

### C3H2Cl2N4
Space group P2_1/c (No. 14), 88 atoms in the conventional cell
Cell: a = 8.328 Å, b = 11.928 Å, c = 13.694 Å, β = 122.93 °
H ×4 at 0.2906 0.9695 0.8273; neighbours 1 N at 1.01 Å
H ×4 at 0.0789 0.9566 0.8284; neighbours 1 N at 1.02 Å
H ×4 at 0.9080 0.8755 0.9523; neighbours 1 N at 1.01 Å
H ×4 at 0.6961 0.8879 0.9523; neighbours 1 N at 1.01 Å
C ×4 at 0.3095 0.8697 0.9517; neighbours 3 N at 1.32–1.36 Å
C ×4 at 0.5749 0.7781 0.0843; neighbours 2 N at 1.31–1.33 Å, 1 Cl at 1.71 Å
C ×4 at 0.3135 0.7600 0.0852; neighbours 2 N at 1.31–1.33 Å, 1 Cl at 1.72 Å
C ×4 at 0.6985 0.9690 0.8239; neighbours 3 N at 1.32–1.36 Å
C ×4 at 0.4500 0.0635 0.6797; neighbours 2 N at 1.31–1.33 Å, 1 Cl at 1.72 Å
C ×4 at 0.7097 0.0424 0.6774; neighbours 2 N at 1.31–1.33 Å, 1 Cl at 1.72 Å
N ×4 at 0.2118 0.8281 0.9971; neighbours 2 C at 1.31–1.36 Å
N ×4 at 0.4963 0.8474 0.9956; neighbours 2 C at 1.31–1.36 Å
N ×4 at 0.4944 0.7284 0.1342; neighbours 2 C at 1.33 Å
N ×4 at 0.8027 0.9883 0.7767; neighbours 2 C at 1.31–1.35 Å
N ×4 at 0.5191 0.0098 0.7784; neighbours 2 C at 1.31–1.36 Å
N ×4 at 0.5328 0.0827 0.6212; neighbours 2 C at 1.33 Å
N ×4 at 0.2175 0.9362 0.8600; neighbours 2 H at 1.01 Å, 1 C at 1.32 Å
N ×4 at 0.7773 0.9095 0.9206; neighbours 2 H at 1.01 Å, 1 C at 1.32 Å
Cl ×4 at 0.8131 0.7503 0.1454; neighbours 1 C at 1.71 Å
Cl ×4 at 0.1992 0.7042 0.1475; neighbours 1 C at 1.72 Å
Cl ×4 at 0.2232 0.1168 0.6173; neighbours 1 C at 1.72 Å
Cl ×4 at 0.8349 0.0640 0.6125; neighbours 1 C at 1.72 Å
Volume 142.7 Å³ per formula unit, formation energy -0.043 eV/atom

---

### Ba2Si
Space group Pnma (No. 62), 12 atoms in the conventional cell
Cell: a = 8.343 Å, b = 5.367 Å, c = 10.020 Å
Ba ×4 at 0.9813 0.2500 0.8260; neighbours 5 Si at 3.35–4.01 Å, 12 Ba at 3.89–5.37 Å
Ba ×4 at 0.6494 0.7500 0.9170; neighbours 4 Si at 3.28–3.36 Å, 12 Ba at 3.89–5.37 Å
Si ×4 at 0.2496 0.7500 0.9000; neighbours 9 Ba at 3.28–4.01 Å
Volume 112.2 Å³ per formula unit, formation energy -0.403 eV/atom